Relaxed crystal structure (calculated, ±5 kJ/mol per atom)

### Rb5Tl9
Space group P-62m (No. 189), 42 atoms in the conventional cell
Cell: a = 10.137 Å, c = 17.325 Å
Rb ×6 at 0.3861 0.3861 0.8159; neighbours 8 Tl at 3.64–4.18 Å, 9 Rb at 4.10–5.45 Å
Rb ×2 at 0.3333 0.6667 0.0000; neighbours 9 Tl at 3.96–4.12 Å, 6 Rb at 4.48 Å
Rb ×6 at 0.7276 0.7276 0.6891; neighbours 9 Tl at 3.74–3.89 Å, 6 Rb at 4.10–4.78 Å
Rb ×1 at 0.0000 0.0000 0.5000; neighbours 12 Tl at 4.09–4.24 Å, 6 Rb at 4.28 Å
Tl ×2 at 0.0000 0.0000 0.8475; neighbours 6 Tl at 3.11–3.42 Å, 6 Rb at 3.89–3.95 Å
Tl ×3 at 0.2141 0.2141 0.0000; neighbours 6 Tl at 3.08–3.42 Å, 4 Rb at 3.64–4.12 Å
Tl ×6 at 0.7108 0.7108 0.9081; neighbours 4 Tl at 3.08–3.18 Å, 6 Rb at 3.66–3.96 Å
Tl ×6 at 0.8275 0.2886 0.5000; neighbours 9 Tl at 3.03–3.42 Å, 3 Rb at 3.75–4.09 Å
Tl ×6 at 0.3794 0.3794 0.6031; neighbours 7 Tl at 3.16–3.57 Å, 5 Rb at 3.69–4.24 Å
Tl ×4 at 0.6667 0.3333 0.6572; neighbours 6 Tl at 3.31 Å, 6 Rb at 3.77–4.18 Å
Volume 513.9 Å³ per formula unit, formation energy -208 kJ/mol

---

Relaxed crystal structures (±0.05 eV/atom)

### CaMnSnWO6
Space group F-43m (No. 216), 40 atoms in the conventional cell
Cell: a = 7.966 Å
Ca ×4 at 0.2500 0.2500 0.2500
Mn ×4 at 0.0000 0.5000 0.5000
Sn ×4 at 0.2500 0.2500 0.7500
W ×4 at 0.5000 0.0000 0.0000
O ×24 at 0.7611 0.5000 0.0000
Volume 126.4 Å³ per formula unit, formation energy -2.182 eV/atom

---

### Li5V3P8O29
Space group P1 (No. 1), 90 atoms in the conventional cell
Cell: a = 9.565 Å, b = 9.576 Å, c = 13.921 Å, α = 89.69 °, β = 88.29 °, γ = 60.08 °
Li: neighbours 4 to 5 O at 1.81–2.43 Å
V: neighbours 6 O at 1.75–2.03 Å
P: neighbours 4 O at 1.46–1.62 Å
O: neighbours 1 to 2 P at 1.46–1.62 Å, 0 to 2 Li at 1.81–2.43 Å, 0 to 1 V at 1.75–2.03 Å
Volume 552.3 Å³ per formula unit, formation energy -2.479 eV/atom

---

### RhBi3
Space group Pnma (No. 62), 16 atoms in the conventional cell
Cell: a = 8.803 Å, b = 4.260 Å, c = 11.200 Å
Bi ×4 at 0.9055 0.2500 0.0869
Bi ×4 at 0.3067 0.2500 0.1179
Bi ×4 at 0.5989 0.7500 0.1800
Rh ×4 at 0.1041 0.2500 0.4799
Volume 105.0 Å³ per formula unit, formation energy -0.121 eV/atom